# Relaxed crystal structures (computed, ±5 kJ/mol per atom)

ZnNiSi2O6
Space group Pbca (No. 61), 80 atoms in the conventional cell
Cell: a = 5.163 Å, b = 18.192 Å, c = 8.817 Å
Zn ×8 at 0.1353 0.6229 0.1524; neighbours 6 O at 2.02–2.18 Å
Si ×8 at 0.0512 0.2284 0.6583; neighbours 4 O at 1.59–1.65 Å
Si ×8 at 0.2069 0.5275 0.8361; neighbours 4 O at 1.59–1.67 Å
Ni ×8 at 0.8544 0.1236 0.9898; neighbours 5 O at 1.98–2.32 Å
O ×8 at 0.4513 0.6897 0.4962; neighbours 1 Si at 1.59 Å, 1 Ni at 1.99 Å, 1 Zn at 2.02 Å
O ×8 at 0.8186 0.9327 0.0175; neighbours 1 Si at 1.59 Å, 1 Ni at 1.98 Å, 1 Zn at 2.04 Å
O ×8 at 0.2043 0.0617 0.3407; neighbours 1 Si at 1.62 Å, 1 Ni at 2.02 Å, 2 Zn at 2.08–2.16 Å
O ×8 at 0.4007 0.9472 0.1939; neighbours 2 Si at 1.67 Å
O ×8 at 0.4676 0.8169 0.6572; neighbours 1 Si at 1.61 Å, 2 Zn at 2.04–2.18 Å, 1 Ni at 2.05 Å
O ×8 at 0.6695 0.6975 0.7754; neighbours 2 Si at 1.64–1.65 Å, 1 Ni at 2.32 Å
Volume 103.5 Å³ per formula unit, formation energy -2427 kJ/mol

---

BaBSi
Space group Amm2 (No. 38), 6 atoms in the conventional cell
Cell: a = 4.438 Å, b = 3.563 Å, c = 8.618 Å
Ba ×2 at 0.5000 0.5000 0.9222; neighbours 6 B at 3.31–3.43 Å, 6 Si at 3.32–3.39 Å, 8 Ba at 3.56–4.66 Å
Si ×2 at 0.0000 0.0000 0.7084; neighbours 2 B at 1.94 Å, 6 Ba at 3.32–3.39 Å
B ×2 at 0.0000 0.0000 0.1191; neighbours 2 Si at 1.94 Å, 6 Ba at 3.31–3.43 Å
Volume 68.1 Å³ per formula unit, formation energy -4 kJ/mol

---

MnIrSi
Space group Pnma (No. 62), 12 atoms in the conventional cell
Cell: a = 6.166 Å, b = 3.856 Å, c = 7.133 Å
Mn ×4 at 0.9742 0.2500 0.8209; neighbours 5 Si at 2.67–2.72 Å, 6 Ir at 2.82–2.91 Å, 4 Mn at 3.22–3.24 Å
Si ×4 at 0.2779 0.7500 0.8750; neighbours 4 Ir at 2.35–2.41 Å, 5 Mn at 2.67–2.72 Å
Ir ×4 at 0.6626 0.7500 0.9386; neighbours 4 Si at 2.35–2.41 Å, 6 Mn at 2.82–2.91 Å, 2 Ir at 2.92 Å
Volume 42.4 Å³ per formula unit, formation energy -174 kJ/mol